# Median bond lengths in relaxed crystals (computed)

bond	neighbours	average length, median (Å)	average length, middle 80% (Å)	crystals	example
Ca–Se	8	3.10	3.07–3.15	8	CaPr8Se12
Sr–Se	8	3.22	3.12–3.31	18	SrEr2Se4
Ba–Se	8	3.38	3.33–3.44	62	Ba2InBiSe5

---

# Mixtures of solids and their lowest-energy products at 0 K

CaSe + Gd2Se3: no products of lower energy found
26 BeBr2 + 15 Th → 2 Be13Th + 13 ThBr4   -3582 ± 80 kJ/mol
2 PdO + Pu → 2 Pd + PuO2   -818 ± 10 kJ/mol
PbSe + Ga2Se3 → PbGa2Se4   -8 ± 20 kJ/mol

---

# Crystal structures of CaSeO3 (±3 kJ/mol)

1) P2_1/c, 69.7 Å³ per formula unit, energy above the lowest 0.0 kJ/mol; a = 6.354 Å, b = 6.766 Å, c = 8.123 Å, β = 127.0 °
   Ca (0.850, 0.871, 0.625): 7 O at 2.36–2.63 Å
   Se (0.645, 0.337, 0.403): 3 O at 1.68–1.71 Å
   O (0.603, 0.415, 0.187): 1 Se at 1.69 Å, 2 Ca at 2.40–2.45 Å
   O (0.086, 0.686, 0.981): 1 Se at 1.71 Å, 3 Ca at 2.42–2.63 Å
   O (0.214, 0.027, 0.931): 1 Se at 1.68 Å, 2 Ca at 2.36–2.39 Å
2) Pnma, 71.1 Å³ per formula unit, energy above the lowest 11.2 kJ/mol; a = 6.393 Å, b = 8.297 Å, c = 5.359 Å
   Ca (0.000, 0.500, 0.500): 6 O at 2.34–2.41 Å
   Se (0.528, 0.250, 0.516): 3 O at 1.70 Å
   O (0.919, 0.750, 0.706): 1 Se at 1.70 Å, 2 Ca at 2.41 Å
   O (0.671, 0.092, 0.627): 1 Se at 1.70 Å, 2 Ca at 2.34–2.40 Å

---

# Crystal structures of CaSeO4 (±7 meV/atom)

A) I4_1/a, 73.1 Å³ per formula unit, relative energy 0 meV/atom
   Ca: 8 O at 2.43–2.48 Å
   Se: 4 O at 1.64 Å
   O: 1 Se at 1.64 Å, 2 Ca at 2.43–2.48 Å

B) P2_1/c, 84.2 Å³ per formula unit, relative energy 40 meV/atom
   Ca: 7 O at 2.30–2.52 Å
   Se: 4 O at 1.61–1.66 Å
   O: 1 Se at 1.63 Å, 2 Ca at 2.46–2.52 Å
   O: 1 Se at 1.66 Å, 2 Ca at 2.37–2.49 Å
   O: 1 Se at 1.61 Å, 1 Ca at 2.30 Å
   O: 1 Se at 1.64 Å, 2 Ca at 2.38–2.48 Å

C) P2_1/c, 77.5 Å³ per formula unit, relative energy 11 meV/atom
   Ca: 9 O at 2.39–3.04 Å
   Se: 4 O at 1.63 Å
   O: 1 Se at 1.64 Å, 2 Ca at 2.49–2.54 Å
   O: 1 Se at 1.64 Å, 3 Ca at 2.46–3.04 Å
   O: 1 Se at 1.63 Å, 2 Ca at 2.39–2.54 Å
   O: 1 Se at 1.63 Å, 2 Ca at 2.44–2.53 Å

---

# Mixtures of solids and their lowest-energy products at 0 K

CaSe + Sb2Se3: no products of lower energy found

LiI + RbI: no products of lower energy found

2 PtS + 7 Re ⟶ 2 Re3Pt + ReS2
Formation energies (kJ/mol): PtS -79.1; Re 0.0; Re3Pt -90.7; ReS2 -177.5.
ΔE = 2×(-90.7) + 1×(-177.5) − 2×(-79.1) − 7×(0.0) ≈ -201 ± 40 kJ/mol

---

CaSe + PdSe2: no products of lower energy found
RbI + La: no products of lower energy found
CrF3 + HgF2: no products of lower energy found
NaBr + HfBr4: no products of lower energy found
FeI2 + PdI2: no products of lower energy found
MnCl2 + Ba → Mn + BaCl2   -89 ± 1.8 kcal/mol